# Crystal structures of RhZn3 (computed, ±0.6 kcal/mol)

a) I4/mmm, 54.5 Å³ per formula unit, relative energy 0.0 kcal/mol
   Zn: 8 Zn at 2.60–2.73 Å, 4 Rh at 2.73 Å
   Zn: 4 Rh at 2.60 Å, 8 Zn at 2.73 Å
   Rh: 12 Zn at 2.60–2.73 Å

b) P6_3/mmc, 54.5 Å³ per formula unit, relative energy 0.7 kcal/mol
   Zn: 8 Zn at 2.64–2.73 Å, 4 Rh at 2.66–2.69 Å
   Rh: 12 Zn at 2.66–2.69 Å

* * *

# Crystal structures of Ru2Al3 (±0.8 kcal/mol)

a) P-3m1, 76.6 Å³ per formula unit, relative energy 33.7 kcal/mol
   Al: 6 Ru at 2.54 Å, 6 Al at 3.01 Å
   Al: 5 Ru at 2.48–2.63 Å, 6 Al at 2.82–3.01 Å
   Ru: 8 Al at 2.48–2.63 Å, 3 Ru at 2.86 Å

b) I4/mmm, 67.4 Å³ per formula unit, relative energy 0.0 kcal/mol
   Al: 8 Ru at 2.65 Å, 2 Al at 2.76 Å
   Al: 5 Ru at 2.51–2.86 Å, 5 Al at 2.70–2.76 Å
   Ru: 9 Al at 2.51–2.86 Å, 5 Ru at 3.02–3.07 Å

* * *

# Crystal structures of Ru2Si3

A) P2_1/c, 67.7 Å³ per formula unit, relative energy 24.8 kcal/mol
   Si: 4 to 6 Ru at 2.32–3.04 Å, 1 to 2 Si at 2.38–2.62 Å
   Ru: 7 to 8 Si at 2.32–3.04 Å, 3 to 5 Ru at 2.84–3.24 Å

B) Pbcn, 68.0 Å³ per formula unit, relative energy 0.0 kcal/mol
   Si: 5 Ru at 2.31–3.08 Å, 0 to 1 Si at 2.63 Å
   Ru: 6 to 8 Si at 2.31–3.08 Å, 4 Ru at 2.86–3.07 Å

C) P2_1/c, 70.5 Å³ per formula unit, relative energy 58.7 kcal/mol
   Si: 2 to 4 Ru at 2.31–2.68 Å, 1 to 3 Si at 2.37–2.66 Å
   Ru: 4 to 5 Si at 2.31–2.68 Å, 6 to 7 Ru at 2.72–2.98 Å

D) P-4c2, 68.1 Å³ per formula unit, relative energy 2.4 kcal/mol
   Si: 5 Ru at 2.30–2.88 Å
   Ru: 6 to 8 Si at 2.30–2.88 Å, 4 Ru at 2.98 Å